Relaxed crystal structures (calculated, ±0.05 eV per atom)

### CaH8C2P2O6
Space group C2/c (No. 15), 76 atoms in the conventional cell
Cell: a = 20.054 Å, b = 5.634 Å, c = 7.202 Å, β = 107.94 °
Ca ×4 at 0.0000 0.1362 0.2500; neighbours 8 O at 2.36–3.08 Å
P ×8 at 0.8974 0.6780 0.0551; neighbours 3 O at 1.51–1.58 Å, 1 C at 1.78 Å
H ×8 at 0.8974 0.7057 0.3648; neighbours 1 O at 0.99 Å
H ×8 at 0.8021 0.9079 0.8663; neighbours 1 C at 1.09 Å
H ×8 at 0.8227 0.6792 0.7252; neighbours 1 C at 1.09 Å
H ×8 at 0.7756 0.6120 0.8926; neighbours 1 C at 1.09 Å
C ×8 at 0.8164 0.7216 0.8663; neighbours 3 H at 1.09 Å, 1 P at 1.78 Å
O ×8 at 0.8805 0.7878 0.2371; neighbours 1 H at 0.99 Å, 1 P at 1.58 Å, 1 Ca at 3.08 Å
O ×8 at 0.9540 0.8286 0.0165; neighbours 1 P at 1.51 Å, 2 Ca at 2.38 Å
O ×8 at 0.9150 0.4165 0.0834; neighbours 1 P at 1.51 Å, 1 Ca at 2.36 Å
Volume 193.6 Å³ per formula unit, formation energy -27.77 eV per formula unit

### CaH4C4S4O4
Space group Pnma (No. 62), 68 atoms in the conventional cell
Cell: a = 6.910 Å, b = 9.919 Å, c = 14.223 Å
Ca ×4 at 0.7440 0.2500 0.9089; neighbours 4 O at 2.31–2.36 Å, 2 S at 2.89 Å
H ×8 at 0.1608 0.3275 0.9220; neighbours 1 O at 0.97 Å
H ×8 at 0.4114 0.3280 0.7908; neighbours 1 O at 0.97 Å
C ×8 at 0.7007 0.3228 0.1467; neighbours 2 C at 1.44 Å, 1 S at 1.67 Å
C ×8 at 0.6966 0.3236 0.2490; neighbours 2 C at 1.45 Å, 1 S at 1.64 Å
S ×8 at 0.6974 0.4392 0.0617; neighbours 1 C at 1.67 Å, 1 Ca at 2.89 Å
S ×8 at 0.6889 0.4241 0.3406; neighbours 1 O at 1.53 Å, 1 C at 1.64 Å
O ×4 at 0.0804 0.2500 0.9354; neighbours 2 H at 0.97 Å, 1 Ca at 2.36 Å
O ×4 at 0.4477 0.2500 0.8283; neighbours 2 H at 0.97 Å, 1 Ca at 2.35 Å
O ×8 at 0.3090 0.4280 0.6909; neighbours 1 S at 1.53 Å, 1 Ca at 2.31 Å
Volume 243.7 Å³ per formula unit, formation energy -11.18 eV per formula unit

### Ca3H14SiCSO10
Space group P2_1 (No. 4), 60 atoms in the conventional cell
Cell: a = 8.376 Å, b = 9.446 Å, c = 8.815 Å, β = 116.35 °
Ca ×2 at 0.1988 0.3434 0.2882; neighbours 5 O at 2.27–2.73 Å, 2 H at 2.48–2.52 Å
Ca ×2 at 0.9745 0.4136 0.7807; neighbours 6 O at 2.20–2.61 Å
Ca ×2 at 0.7338 0.2983 0.0109; neighbours 5 O at 2.29–2.47 Å, 1 H at 2.59 Å
Si ×2 at 0.0178 0.1341 0.9707; neighbours 4 O at 1.60–1.67 Å
H ×2 at 0.4234 0.0977 0.6867; neighbours 1 S at 1.34 Å
H ×2 at 0.0271 0.5241 0.3576; neighbours 1 Ca at 2.48 Å
H ×2 at 0.3163 0.5305 0.0549; neighbours 1 Ca at 2.59 Å
H ×2 at 0.6473 0.5052 0.7788
H ×2 at 0.4272 0.6709 0.8127
H ×2 at 0.9583 0.2619 0.4483; neighbours 1 H at 0.74 Å
H ×2 at 0.2779 0.2265 0.9507; neighbours 1 O at 0.98 Å
H ×2 at 0.6452 0.1314 0.5631
H ×2 at 0.6026 0.0830 0.4889
H ×2 at 0.9655 0.1932 0.4107; neighbours 1 H at 0.74 Å
H ×2 at 0.6424 0.1145 0.2158
H ×2 at 0.3923 0.9457 0.2828
H ×2 at 0.9220 0.9977 0.5536; neighbours 1 Ca at 2.52 Å
H ×2 at 0.6646 0.0093 0.0168
C ×2 at 0.3190 0.3277 0.7059; neighbours 3 O at 1.28–1.30 Å
S ×2 at 0.3693 0.9630 0.6633; neighbours 1 H at 1.34 Å, 3 O at 1.45 Å
O ×2 at 0.0097 0.1565 0.1514; neighbours 1 Si at 1.64 Å, 3 Ca at 2.32–2.47 Å
O ×2 at 0.1935 0.2346 0.9991; neighbours 1 H at 0.98 Å, 1 Si at 1.67 Å, 2 Ca at 2.61–2.73 Å
O ×2 at 0.8467 0.2116 0.8281; neighbours 1 Si at 1.60 Å, 2 Ca at 2.31–2.35 Å
O ×2 at 0.3386 0.3040 0.5726; neighbours 1 C at 1.28 Å, 1 Ca at 2.28 Å
O ×2 at 0.1883 0.4012 0.6998; neighbours 1 C at 1.28 Å, 1 Ca at 2.20 Å
O ×2 at 0.4328 0.2760 0.8504; neighbours 1 C at 1.30 Å, 1 Ca at 2.29 Å
O ×2 at 0.4768 0.3770 0.3105; neighbours 1 S at 1.45 Å, 1 Ca at 2.27 Å
O ×2 at 0.7700 0.4556 0.5091; neighbours 1 S at 1.45 Å, 1 Ca at 2.28 Å
O ×2 at 0.6961 0.4345 0.2120; neighbours 1 S at 1.45 Å, 1 Ca at 2.32 Å
O ×2 at 0.9630 0.4672 0.0562; neighbours 1 Si at 1.61 Å, 3 Ca at 2.39–2.52 Å
Volume 312.5 Å³ per formula unit, formation energy -42.09 eV per formula unit

### CaW6H36C12S6O25
Space group P-1 (No. 2), 86 atoms in the conventional cell
Cell: a = 8.099 Å, b = 11.263 Å, c = 11.284 Å, α = 84.42 °, β = 72.79 °, γ = 74.00 °
Ca ×1 at 0.0000 0.5000 0.5000; neighbours 6 O at 2.31–2.33 Å
H ×2 at 0.1827 0.4840 0.8174; neighbours 1 C at 1.09 Å
H ×2 at 0.1375 0.6414 0.8609; neighbours 1 C at 1.09 Å
H ×2 at 0.9934 0.5968 0.7892; neighbours 1 C at 1.09 Å
H ×2 at 0.1933 0.7970 0.5313; neighbours 1 C at 1.09 Å
H ×2 at 0.9972 0.7594 0.6316; neighbours 1 C at 1.09 Å
H ×2 at 0.1335 0.8213 0.6953; neighbours 1 C at 1.09 Å
H ×2 at 0.9442 0.9241 0.2692; neighbours 1 C at 1.09 Å
H ×2 at 0.7072 0.9840 0.3200; neighbours 1 C at 1.09 Å
H ×2 at 0.8346 0.9494 0.4321; neighbours 1 C at 1.09 Å
H ×2 at 0.5745 0.7037 0.5116; neighbours 1 C at 1.09 Å
H ×2 at 0.6166 0.8350 0.5626; neighbours 1 C at 1.09 Å
H ×2 at 0.4901 0.8543 0.4512; neighbours 1 C at 1.09 Å
H ×2 at 0.7664 0.5269 0.9502; neighbours 1 C at 1.09 Å
H ×2 at 0.6482 0.4102 0.9709; neighbours 1 C at 1.09 Å
H ×2 at 0.8669 0.3872 0.8640; neighbours 1 C at 1.09 Å
H ×2 at 0.5673 0.4147 0.6528; neighbours 1 C at 1.09 Å
H ×2 at 0.7543 0.3247 0.7033; neighbours 1 C at 1.09 Å
H ×2 at 0.5325 0.3500 0.8073; neighbours 1 C at 1.09 Å
W ×2 at 0.7096 0.8194 0.0265; neighbours 6 O at 1.71–2.32 Å
W ×2 at 0.6585 0.0078 0.7921; neighbours 6 O at 1.71–2.32 Å
W ×2 at 0.3316 0.8854 0.9500; neighbours 6 O at 1.70–2.33 Å
C ×2 at 0.1298 0.5805 0.7947; neighbours 3 H at 1.09 Å, 1 S at 1.78 Å
C ×2 at 0.1328 0.7636 0.6234; neighbours 3 H at 1.09 Å, 1 S at 1.78 Å
C ×2 at 0.8236 0.9239 0.3445; neighbours 3 H at 1.09 Å, 1 S at 1.78 Å
C ×2 at 0.5983 0.7944 0.4850; neighbours 3 H at 1.09 Å, 1 S at 1.79 Å
C ×2 at 0.7419 0.4550 0.9049; neighbours 3 H at 1.09 Å, 1 S at 1.79 Å
C ×2 at 0.6221 0.3889 0.7315; neighbours 3 H at 1.09 Å, 1 S at 1.79 Å
S ×2 at 0.2642 0.6121 0.6456; neighbours 1 O at 1.52 Å, 2 C at 1.78 Å
S ×2 at 0.8001 0.7701 0.3605; neighbours 1 O at 1.52 Å, 2 C at 1.78 Å
S ×2 at 0.6418 0.5268 0.7857; neighbours 1 O at 1.51 Å, 2 C at 1.79 Å
O ×2 at 0.2391 0.5290 0.5580; neighbours 1 S at 1.52 Å, 1 Ca at 2.33 Å
O ×2 at 0.9463 0.6981 0.4177; neighbours 1 S at 1.52 Å, 1 Ca at 2.31 Å
O ×2 at 0.7872 0.5690 0.6869; neighbours 1 S at 1.51 Å, 1 Ca at 2.33 Å
O ×1 at 0.5000 0.0000 0.0000; neighbours 6 W at 2.32 Å
O ×2 at 0.5319 0.7618 0.9849; neighbours 2 W at 1.92–1.94 Å
O ×2 at 0.8584 0.6848 0.0487; neighbours 1 W at 1.71 Å
O ×2 at 0.7954 0.8600 0.8556; neighbours 2 W at 1.90–1.93 Å
O ×2 at 0.4946 0.9114 0.7934; neighbours 2 W at 1.92 Å
O ×2 at 0.2106 0.8007 0.9117; neighbours 1 W at 1.70 Å
O ×2 at 0.8014 0.9475 0.0633; neighbours 2 W at 1.91 Å
O ×2 at 0.5405 0.8508 0.1903; neighbours 2 W at 1.91–1.94 Å
O ×2 at 0.7726 0.0136 0.6386; neighbours 1 W at 1.71 Å
O ×2 at 0.7626 0.0981 0.8724; neighbours 2 W at 1.92 Å
Volume 945.0 Å³ per formula unit, formation energy -79.43 eV per formula unit

### Ca4H2Si2CO11
Space group P2_1/c (No. 14), 160 atoms in the conventional cell
Cell: a = 7.543 Å, b = 23.316 Å, c = 11.507 Å, β = 109.04 °
Ca ×4 at 0.4044 0.6931 0.0609; neighbours 6 O at 2.33–2.40 Å
Ca ×4 at 0.0964 0.1933 0.4443; neighbours 7 O at 2.30–2.72 Å
Ca ×4 at 0.9385 0.5436 0.6236; neighbours 7 O at 2.32–2.54 Å
Ca ×4 at 0.5653 0.4570 0.3741; neighbours 8 O at 2.30–3.10 Å
Ca ×4 at 0.1882 0.9544 0.6249; neighbours 8 O at 2.27–3.02 Å
Ca ×4 at 0.7779 0.1908 0.8084; neighbours 6 O at 2.32–2.41 Å
Ca ×4 at 0.3107 0.4548 0.8733; neighbours 7 O at 2.30–2.53 Å
Ca ×4 at 0.2769 0.1909 0.8031; neighbours 7 O at 2.29–2.74 Å
Si ×4 at 0.1018 0.9133 0.8742; neighbours 4 O at 1.60–1.64 Å
Si ×4 at 0.5242 0.5865 0.3764; neighbours 4 O at 1.60–1.64 Å
Si ×4 at 0.3929 0.2181 0.1214; neighbours 4 O at 1.59–1.66 Å
Si ×4 at 0.9817 0.2182 0.1280; neighbours 4 O at 1.59–1.66 Å
H ×4 at 0.8837 0.8545 0.0349; neighbours 1 O at 0.96 Å
H ×4 at 0.4020 0.6527 0.5462; neighbours 1 O at 0.96 Å
H ×4 at 0.7418 0.6467 0.2160; neighbours 1 O at 0.96 Å
H ×4 at 0.2245 0.6540 0.2055; neighbours 1 O at 0.96 Å
C ×4 at 0.6863 0.0812 0.6235; neighbours 3 O at 1.27–1.30 Å
C ×4 at 0.8124 0.5790 0.8762; neighbours 3 O at 1.27–1.30 Å
O ×4 at 0.2392 0.0509 0.7260; neighbours 1 C at 1.29 Å, 3 Ca at 2.50–2.52 Å
O ×4 at 0.3077 0.3560 0.8725; neighbours 1 H at 0.96 Å, 3 Ca at 2.30–2.35 Å
O ×4 at 0.1853 0.1333 0.6215; neighbours 1 C at 1.27 Å, 2 Ca at 2.38 Å
O ×4 at 0.3749 0.3518 0.6229; neighbours 2 Si at 1.63 Å
O ×4 at 0.4637 0.7580 0.7534; neighbours 1 Si at 1.59 Å, 3 Ca at 2.33–2.74 Å
O ×4 at 0.0256 0.7568 0.7440; neighbours 1 Si at 1.60 Å, 3 Ca at 2.35–2.66 Å
O ×4 at 0.1609 0.7593 0.9990; neighbours 1 Si at 1.59 Å, 3 Ca at 2.33–2.72 Å
O ×4 at 0.9988 0.6484 0.3686; neighbours 2 Si at 1.63 Å
O ×4 at 0.0666 0.1431 0.8767; neighbours 1 H at 0.96 Å, 3 Ca at 2.31–2.34 Å
O ×4 at 0.3753 0.0487 0.0040; neighbours 1 Si at 1.60 Å, 3 Ca at 2.35–2.52 Å
O ×4 at 0.6881 0.3960 0.6271; neighbours 2 Si at 1.64 Å, 2 Ca at 3.02–3.10 Å
O ×4 at 0.6852 0.3645 0.1212; neighbours 1 C at 1.27 Å, 2 Ca at 2.39–2.41 Å
O ×4 at 0.1810 0.6430 0.1201; neighbours 1 H at 0.96 Å, 3 Ca at 2.27–2.33 Å
O ×4 at 0.6020 0.7585 0.0083; neighbours 1 Si at 1.60 Å, 3 Ca at 2.35–2.64 Å
O ×4 at 0.5072 0.5482 0.2566; neighbours 1 Si at 1.61 Å, 3 Ca at 2.34–2.48 Å
O ×4 at 0.3658 0.9488 0.4774; neighbours 1 C at 1.30 Å, 3 Ca at 2.49–2.52 Å
O ×4 at 0.0016 0.9529 0.7563; neighbours 1 Si at 1.61 Å, 3 Ca at 2.34–2.49 Å
O ×4 at 0.8802 0.4496 0.5046; neighbours 1 Si at 1.60 Å, 3 Ca at 2.32–2.54 Å
O ×4 at 0.8126 0.7422 0.3752; neighbours 2 Si at 1.66 Å, 2 Ca at 2.47 Å
O ×4 at 0.2609 0.5531 0.7741; neighbours 1 C at 1.29 Å, 3 Ca at 2.48–2.53 Å
O ×4 at 0.8628 0.9508 0.4775; neighbours 1 C at 1.30 Å, 3 Ca at 2.48 Å
O ×4 at 0.4450 0.8586 0.1314; neighbours 1 H at 0.96 Å, 3 Ca at 2.29–2.32 Å
Volume 239.1 Å³ per formula unit, formation energy -57.42 eV per formula unit

### Ca7H4Si6CO23
Space group Cm (No. 8), 82 atoms in the conventional cell
Cell: a = 10.970 Å, b = 15.110 Å, c = 6.598 Å, β = 115.55 °
Ca ×2 at 0.9975 0.0000 0.4600; neighbours 8 O at 2.37–2.70 Å
Ca ×4 at 0.1899 0.1344 0.0009; neighbours 7 O at 2.29–2.74 Å
Ca ×4 at 0.4887 0.7506 0.4863; neighbours 6 O at 2.37–2.46 Å
Ca ×4 at 0.7709 0.1465 0.9775; neighbours 7 O at 2.28–2.86 Å
Si ×4 at 0.7170 0.1039 0.4231; neighbours 4 O at 1.59–1.66 Å
Si ×4 at 0.4856 0.1747 0.9840; neighbours 4 O at 1.60–1.64 Å
Si ×4 at 0.2632 0.1043 0.5551; neighbours 4 O at 1.59–1.67 Å
H ×2 at 0.3566 0.0000 0.2896; neighbours 1 O at 0.97 Å
H ×2 at 0.4278 0.0000 0.1290; neighbours 1 O at 0.97 Å
H ×2 at 0.6590 0.0000 0.7099; neighbours 1 O at 0.98 Å
H ×2 at 0.5719 0.0000 0.8489; neighbours 1 O at 0.97 Å
C ×2 at 0.0004 0.0000 0.0014; neighbours 3 O at 1.28 Å
O ×4 at 0.8480 0.1221 0.3790; neighbours 1 Si at 1.61 Å, 3 Ca at 2.37–2.44 Å
O ×2 at 0.7233 0.0000 0.5087; neighbours 2 Si at 1.66 Å
O ×4 at 0.5896 0.1073 0.1735; neighbours 2 Si at 1.64 Å, 1 Ca at 2.86 Å
O ×4 at 0.6880 0.1630 0.5963; neighbours 1 Si at 1.59 Å, 2 Ca at 2.29–2.37 Å
O ×4 at 0.5709 0.2349 0.8900; neighbours 1 Si at 1.61 Å, 3 Ca at 2.31–2.43 Å
O ×4 at 0.3922 0.2250 0.0781; neighbours 1 Si at 1.60 Å, 3 Ca at 2.28–2.47 Å
O ×4 at 0.3989 0.1017 0.7936; neighbours 2 Si at 1.63 Å
O ×4 at 0.2896 0.1630 0.3789; neighbours 1 Si at 1.59 Å, 2 Ca at 2.29–2.38 Å
O ×4 at 0.1372 0.1271 0.6086; neighbours 1 Si at 1.60 Å, 3 Ca at 2.38–2.40 Å
O ×2 at 0.2402 0.0000 0.4625; neighbours 2 Si at 1.67 Å, 1 Ca at 2.66 Å
O ×4 at 0.4776 0.5736 0.0748; neighbours 1 C at 1.28 Å, 3 Ca at 2.35–2.74 Å
O ×2 at 0.0561 0.0000 0.8651; neighbours 1 C at 1.29 Å, 3 Ca at 2.44–2.46 Å
O ×2 at 0.3406 0.0000 0.1334; neighbours 2 H at 0.97 Å, 2 Ca at 2.52 Å
O ×2 at 0.6636 0.0000 0.8619; neighbours 2 H at 0.97 Å, 2 Ca at 2.47 Å
Volume 493.4 Å³ per formula unit, formation energy -121.59 eV per formula unit

### CaW3H6C2O4
Space group P-1 (No. 2), 32 atoms in the conventional cell
Cell: a = 4.299 Å, b = 6.341 Å, c = 14.412 Å, α = 102.37 °, β = 92.02 °, γ = 90.06 °
Ca ×2 at 0.6958 0.3388 0.7634; neighbours 4 H at 2.30–2.58 Å, 4 O at 2.37–2.51 Å, 6 W at 3.52–4.02 Å
H ×2 at 0.3368 0.3092 0.0952; neighbours 4 W at 1.91–2.41 Å
H ×2 at 0.2192 0.0813 0.5575; neighbours 1 C at 1.10 Å
H ×2 at 0.4514 0.1391 0.8609; neighbours 2 W at 1.87–1.95 Å, 1 Ca at 2.35 Å
H ×2 at 0.0075 0.8371 0.8304; neighbours 2 W at 1.88–1.93 Å
H ×2 at 0.0318 0.8254 0.1320; neighbours 2 W at 1.84–1.93 Å, 1 Ca at 2.30 Å
H ×2 at 0.2210 0.4379 0.8547; neighbours 2 W at 1.83–1.91 Å, 2 Ca at 2.48–2.58 Å
W ×2 at 0.2194 0.7284 0.9264; neighbours 4 H at 1.88–2.41 Å, 7 W at 2.46–3.77 Å, 2 Ca at 3.70–3.72 Å
W ×2 at 0.2609 0.0050 0.0749; neighbours 4 H at 1.84–1.93 Å, 8 W at 2.46–3.05 Å, 1 Ca at 3.52 Å
W ×2 at 0.2525 0.3356 0.9641; neighbours 4 H at 1.83–1.95 Å, 9 W at 2.66–3.77 Å, 3 Ca at 3.52–4.02 Å
C ×2 at 0.5063 0.3519 0.3918; neighbours 2 O at 1.16 Å
C ×2 at 0.0795 0.1478 0.6189; neighbours 1 H at 1.10 Å, 2 O at 1.25–1.28 Å
O ×2 at 0.2005 0.2972 0.6840; neighbours 1 C at 1.28 Å, 2 Ca at 2.37–2.48 Å
O ×2 at 0.8097 0.0785 0.6231; neighbours 1 C at 1.25 Å, 1 Ca at 2.39 Å
O ×2 at 0.6954 0.3214 0.4462; neighbours 1 C at 1.16 Å
O ×2 at 0.6856 0.6158 0.6623; neighbours 1 C at 1.16 Å, 1 Ca at 2.51 Å
Volume 191.8 Å³ per formula unit, formation energy -8.93 eV per formula unit

### CaHgC4N4S4O3
Space group P-1 (No. 2), 68 atoms in the conventional cell
Cell: a = 6.484 Å, b = 9.519 Å, c = 23.495 Å, α = 93.04 °, β = 91.16 °, γ = 93.32 °
Ca ×2 at 0.2138 0.9641 0.9437; neighbours 2 O at 2.35 Å, 5 N at 2.42–2.62 Å
Ca ×2 at 0.1106 0.1250 0.4276; neighbours 3 O at 2.33–2.78 Å, 4 N at 2.41–2.44 Å
Hg ×2 at 0.5362 0.6069 0.3356; neighbours 4 S at 2.47–2.85 Å
Hg ×2 at 0.8818 0.4060 0.8372; neighbours 4 S at 2.48–2.75 Å
C ×2 at 0.9165 0.8191 0.3589; neighbours 1 N at 1.17 Å, 1 S at 1.66 Å
C ×2 at 0.4476 0.2407 0.8663; neighbours 1 N at 1.17 Å, 1 S at 1.66 Å
C ×2 at 0.5521 0.7057 0.4673; neighbours 1 N at 1.17 Å, 1 S at 1.67 Å
C ×2 at 0.0117 0.2687 0.9608; neighbours 1 N at 1.17 Å, 1 S at 1.65 Å
C ×2 at 0.4194 0.9560 0.3301; neighbours 1 N at 1.17 Å, 1 S at 1.66 Å
C ×2 at 0.9259 0.0590 0.8288; neighbours 1 N at 1.17 Å, 1 S at 1.67 Å
C ×2 at 0.1717 0.6832 0.8431; neighbours 1 N at 1.17 Å, 1 S at 1.66 Å
C ×2 at 0.2468 0.3385 0.3234; neighbours 1 N at 1.17 Å, 1 S at 1.66 Å
S ×2 at 0.9213 0.6497 0.3378; neighbours 1 C at 1.66 Å, 1 Hg at 2.51 Å
S ×2 at 0.4991 0.3892 0.8335; neighbours 1 C at 1.66 Å, 1 Hg at 2.48 Å
S ×2 at 0.0710 0.4202 0.9329; neighbours 1 C at 1.65 Å, 1 Hg at 2.53 Å
S ×2 at 0.3486 0.6615 0.4243; neighbours 1 C at 1.67 Å, 1 Hg at 2.48 Å
S ×2 at 0.4676 0.8503 0.2738; neighbours 1 C at 1.66 Å, 1 Hg at 2.85 Å
S ×2 at 0.9327 0.1610 0.7732; neighbours 1 C at 1.67 Å, 1 Hg at 2.75 Å
S ×2 at 0.5775 0.6082 0.7226; neighbours 1 C at 1.66 Å, 1 Hg at 2.47 Å
S ×2 at 0.9159 0.4117 0.2148; neighbours 1 C at 1.66 Å, 1 Hg at 2.50 Å
N ×2 at 0.9176 0.9385 0.3728; neighbours 1 C at 1.17 Å, 1 Ca at 2.41 Å
N ×2 at 0.3955 0.1374 0.8878; neighbours 1 C at 1.17 Å, 1 Ca at 2.43 Å
N ×2 at 0.6849 0.7372 0.5006; neighbours 1 C at 1.17 Å, 1 Ca at 2.41 Å
N ×2 at 0.9830 0.1624 0.9834; neighbours 1 C at 1.17 Å, 2 Ca at 2.48–2.62 Å
N ×2 at 0.9384 0.9911 0.8686; neighbours 1 C at 1.17 Å, 1 Ca at 2.52 Å
N ×2 at 0.3828 0.0287 0.3697; neighbours 1 C at 1.17 Å, 1 Ca at 2.44 Å
N ×2 at 0.2328 0.7526 0.8830; neighbours 1 C at 1.17 Å, 1 Ca at 2.42 Å
N ×2 at 0.1264 0.2976 0.3559; neighbours 1 C at 1.17 Å, 1 Ca at 2.42 Å
O ×2 at 0.5420 0.9455 0.9860; neighbours 1 O at 1.35 Å, 2 Ca at 2.35 Å
O ×2 at 0.9188 0.0407 0.5025; neighbours 1 O at 1.35 Å, 2 Ca at 2.33 Å
O ×2 at 0.7160 0.3831 0.4233; neighbours 1 O at 1.20 Å
O ×2 at 0.5991 0.6310 0.9546; neighbours 1 O at 1.21 Å
O ×2 at 0.7409 0.2598 0.4282; neighbours 1 O at 1.20 Å, 1 Ca at 2.78 Å
O ×2 at 0.6971 0.6881 0.9183; neighbours 1 O at 1.21 Å
Volume 361.3 Å³ per formula unit, formation energy -0.94 eV per formula unit